Relaxed crystal structures (calculated, from a machine-learned potential, ±0.05 eV per atom)

Ba2MgTbBiO6
Space group P1 (No. 1), 11 atoms in the conventional cell
Cell: a = 5.975 Å, b = 6.297 Å, c = 6.759 Å, α = 74.58 °, β = 64.12 °, γ = 67.40 °
Ba ×1 at 0.7563 0.4719 0.0914; neighbours 6 O at 2.51–3.10 Å
Ba ×1 at 0.3457 0.7449 0.6467; neighbours 7 O at 2.53–3.50 Å
Tb ×1 at 0.0289 0.3845 0.5037; neighbours 6 O at 2.15–3.01 Å
Mg ×1 at 0.9647 0.8740 0.3849; neighbours 4 O at 1.93–2.04 Å
Bi ×1 at 0.4986 0.0810 0.9161; neighbours 4 O at 2.08–2.81 Å
O ×1 at 0.6423 0.3626 0.7856; neighbours 1 Bi at 2.08 Å, 1 Tb at 2.29 Å, 2 Ba at 2.61–2.75 Å
O ×1 at 0.7910 0.6975 0.3368; neighbours 1 Mg at 1.95 Å, 1 Tb at 2.29 Å, 2 Ba at 2.53–2.57 Å
O ×1 at 0.2481 0.1812 0.7443; neighbours 1 Bi at 2.09 Å, 1 Tb at 2.34 Å, 2 Ba at 2.78–3.10 Å
O ×1 at 0.8084 0.8176 0.7220; neighbours 1 Mg at 2.04 Å, 1 Bi at 2.14 Å, 3 Ba at 2.83–3.23 Å, 1 Tb at 3.01 Å
O ×1 at 0.0454 0.1611 0.3033; neighbours 1 Mg at 1.93 Å, 1 Tb at 2.15 Å, 2 Ba at 2.63–3.50 Å, 1 Bi at 2.81 Å
O ×1 at 0.2873 0.6041 0.3518; neighbours 1 Mg at 1.99 Å, 1 Tb at 2.20 Å, 2 Ba at 2.51–2.58 Å
Volume 209.7 Å³ per formula unit, formation energy −29.15 eV per formula unit

Ba2MgYBiO6
Space group P1 (No. 1), 11 atoms in the conventional cell
Cell: a = 5.959 Å, b = 6.283 Å, c = 6.733 Å, α = 74.28 °, β = 64.20 °, γ = 67.34 °
Ba ×1 at 0.7468 0.5320 0.8984; neighbours 6 O at 2.51–3.08 Å
Ba ×1 at 0.1574 0.2546 0.3468; neighbours 7 O at 2.53–3.43 Å
Y ×1 at 0.4768 0.6133 0.4867; neighbours 6 O at 2.13–2.96 Å
Mg ×1 at 0.5362 0.1269 0.6090; neighbours 4 O at 1.93–2.04 Å
Bi ×1 at 0.0043 0.9215 0.0764; neighbours 4 O at 2.08–2.81 Å
O ×1 at 0.7119 0.3020 0.6574; neighbours 1 Mg at 1.95 Å, 1 Y at 2.28 Å, 2 Ba at 2.53–2.56 Å
O ×1 at 0.6964 0.1871 0.2705; neighbours 1 Mg at 2.04 Å, 1 Bi at 2.14 Å, 3 Ba at 2.82–3.20 Å, 1 Y at 2.96 Å
O ×1 at 0.4517 0.8411 0.6849; neighbours 1 Mg at 1.93 Å, 1 Y at 2.13 Å, 2 Ba at 2.64–3.43 Å, 1 Bi at 2.81 Å
O ×1 at 0.8590 0.6401 0.2076; neighbours 1 Bi at 2.08 Å, 1 Y at 2.27 Å, 2 Ba at 2.61–2.75 Å
O ×1 at 0.2588 0.8184 0.2469; neighbours 1 Bi at 2.10 Å, 1 Y at 2.32 Å, 2 Ba at 2.77–3.08 Å
O ×1 at 0.2153 0.3984 0.6405; neighbours 1 Mg at 1.99 Å, 1 Y at 2.19 Å, 2 Ba at 2.51–2.58 Å
Volume 207.8 Å³ per formula unit, formation energy −29.38 eV per formula unit

Ba14MnBi11
Space group I4_1/acd (No. 142), 208 atoms in the conventional cell, origin choice 2
Cell: a = 18.576 Å, c = 24.299 Å
Ba ×32 at 0.3222 0.2936 0.4223; neighbours 6 Bi at 3.55–3.65 Å, 9 Ba at 4.00–4.95 Å
Ba ×32 at 0.1799 0.5929 0.6558; neighbours 6 Bi at 3.50–4.17 Å, 9 Ba at 4.00–4.98 Å, 1 Mn at 4.50 Å
Ba ×16 at 0.2500 0.8936 0.0000; neighbours 6 Bi at 3.48–3.75 Å, 8 Ba at 4.01–4.35 Å
Ba ×32 at 0.8747 0.7293 0.7496; neighbours 7 Bi at 3.49–4.53 Å, 1 Mn at 3.84 Å, 9 Ba at 4.14–4.98 Å
Mn ×8 at 0.0000 0.2500 0.8750; neighbours 4 Bi at 2.92 Å, 8 Ba at 3.84–4.50 Å
Bi ×32 at 0.2757 0.3818 0.2963; neighbours 8 Ba at 3.48–4.17 Å
Bi ×16 at 0.8680 0.8820 0.3750; neighbours 1 Bi at 3.47 Å, 8 Ba at 3.56–3.75 Å
Bi ×32 at 0.0033 0.8860 0.6856; neighbours 1 Mn at 2.92 Å, 8 Ba at 3.49–4.53 Å
Bi ×8 at 0.5000 0.7500 0.6250; neighbours 2 Bi at 3.47 Å, 8 Ba at 3.59–3.85 Å
Volume 1048.2 Å³ per formula unit, formation energy −29.28 eV per formula unit

BaMn2Bi2
Space group I4/mmm (No. 139), 10 atoms in the conventional cell
Cell: a = 4.479 Å, c = 14.636 Å
Ba ×2 at 0.0000 0.0000 0.0000; neighbours 8 Bi at 3.70 Å, 8 Mn at 4.29 Å, 4 Ba at 4.48 Å
Mn ×4 at 0.5000 0.0000 0.7500; neighbours 4 Bi at 2.84 Å, 4 Mn at 3.17 Å, 4 Ba at 4.29 Å
Bi ×4 at 0.5000 0.5000 0.8696; neighbours 4 Mn at 2.84 Å, 4 Ba at 3.70 Å
Volume 146.8 Å³ per formula unit, formation energy −2.49 eV per formula unit

BaMnBi2
Space group Imm2 (No. 44), 16 atoms in the conventional cell
Cell: a = 4.605 Å, b = 24.122 Å, c = 4.621 Å
Ba ×4 at 0.0000 0.6144 0.9968; neighbours 8 Bi at 3.59–3.62 Å, 4 Mn at 4.00 Å, 4 Ba at 4.61–4.62 Å
Mn ×4 at 0.0000 0.7501 0.4956; neighbours 4 Bi at 2.87 Å, 4 Mn at 3.26 Å, 4 Ba at 4.00 Å
Bi ×2 at 0.0000 0.5000 0.4923; neighbours 4 Bi at 3.14–3.39 Å, 4 Ba at 3.59–3.61 Å
Bi ×2 at 0.5000 0.5000 0.0317; neighbours 4 Bi at 3.14–3.39 Å, 4 Ba at 3.60 Å
Bi ×4 at 0.0000 0.8212 0.9957; neighbours 4 Mn at 2.87 Å, 4 Ba at 3.61 Å
Volume 128.3 Å³ per formula unit, formation energy −2.59 eV per formula unit

NaBaMnBiO6
Space group F-43m (No. 216), 40 atoms in the conventional cell
Cell: a = 7.952 Å
Ba ×4 at 0.0000 0.0000 0.5000; neighbours 12 O at 2.81 Å
Na ×4 at 0.5000 0.0000 0.5000; neighbours 12 O at 2.81 Å
Mn ×4 at 0.2500 0.2500 0.2500; neighbours 6 O at 1.91 Å
Bi ×4 at 0.2500 0.7500 0.2500; neighbours 6 O at 2.06 Å
O ×24 at 0.0094 0.7500 0.7500; neighbours 1 Mn at 1.91 Å, 1 Bi at 2.06 Å, 2 Na at 2.81 Å, 2 Ba at 2.81 Å
Volume 125.7 Å³ per formula unit, formation energy −17.49 eV per formula unit
Same arrangement of atoms: BaCaYSbO6, EuTiSnNbO6, KLaSmSbO6, KLaZrTiO6